Crystal structures (calculated, ±5 kJ/mol per atom)

### Zr2Ru3Si4
Space group C2/c (No. 15), 72 atoms in the conventional cell
Cell: a = 18.930 Å, b = 5.321 Å, c = 13.253 Å, β = 127.63 °
Zr ×8 at 0.6650 0.3734 0.3615; neighbours 8 Si at 2.69–2.90 Å, 7 Ru at 2.87–3.50 Å, 3 Zr at 3.34–3.49 Å
Zr ×8 at 0.4273 0.8706 0.3527; neighbours 7 Si at 2.74–3.26 Å, 8 Ru at 2.91–3.76 Å, 3 Zr at 3.40–3.49 Å
Si ×8 at 0.1128 0.8570 0.1053; neighbours 5 Ru at 2.35–2.65 Å, 1 Si at 2.60 Å, 4 Zr at 2.85–3.26 Å
Si ×8 at 0.2655 0.8778 0.1041; neighbours 4 Ru at 2.42–2.64 Å, 1 Si at 2.53 Å, 4 Zr at 2.81–2.90 Å
Si ×8 at 0.3284 0.7569 0.4339; neighbours 4 Ru at 2.38–2.46 Å, 2 Si at 2.53–2.60 Å, 3 Zr at 2.69–2.74 Å
Si ×4 at 0.5000 0.1188 0.2500; neighbours 4 Ru at 2.44–2.50 Å, 1 Si at 2.62 Å, 4 Zr at 2.79–2.85 Å
Si ×4 at 0.5000 0.6271 0.2500; neighbours 4 Ru at 2.36–2.44 Å, 1 Si at 2.62 Å, 4 Zr at 2.78–2.85 Å
Ru ×8 at 0.5220 0.3852 0.4166; neighbours 5 Si at 2.36–2.44 Å, 5 Zr at 2.92–3.21 Å, 3 Ru at 3.05–3.30 Å
Ru ×8 at 0.2386 0.5928 0.2200; neighbours 6 Si at 2.35–2.64 Å, 3 Ru at 2.73–3.02 Å, 4 Zr at 2.87–3.30 Å
Ru ×8 at 0.3779 0.8618 0.0663; neighbours 6 Si at 2.44–2.65 Å, 3 Ru at 3.02–3.30 Å, 6 Zr at 3.05–3.76 Å
Volume 132.2 Å³ per formula unit, formation energy -753 kJ/mol

### Ni2Fe3TiP6O24
Space group P1 (No. 1), 36 atoms in the conventional cell
Cell: a = 8.274 Å, b = 8.336 Å, c = 8.391 Å, α = 60.71 °, β = 61.31 °, γ = 61.25 °
Ti ×1 at 0.1443 0.1454 0.1420; neighbours 6 O at 1.84–2.03 Å
Fe ×1 at 0.8542 0.8563 0.8569; neighbours 6 O at 1.89–2.07 Å
Fe ×1 at 0.6442 0.6404 0.6442; neighbours 6 O at 1.89–2.08 Å
Fe ×1 at 0.3601 0.3547 0.3557; neighbours 6 O at 1.82–2.09 Å
Ni ×1 at 0.9993 0.0008 0.9988; neighbours 6 O at 2.07–2.16 Å
Ni ×1 at 0.4965 0.5006 0.5033; neighbours 6 O at 2.04–2.15 Å
P ×1 at 0.2495 0.9571 0.5452; neighbours 4 O at 1.52–1.54 Å
P ×1 at 0.9586 0.5456 0.2507; neighbours 4 O at 1.53 Å
P ×1 at 0.5489 0.2493 0.9535; neighbours 4 O at 1.51–1.54 Å
P ×1 at 0.7471 0.0445 0.4533; neighbours 4 O at 1.50–1.57 Å
P ×1 at 0.4513 0.7468 0.0446; neighbours 4 O at 1.50–1.57 Å
P ×1 at 0.0470 0.4569 0.7494; neighbours 4 O at 1.51–1.56 Å
O ×1 at 0.8896 0.4934 0.6817; neighbours 1 P at 1.51 Å, 1 Fe at 1.89 Å
O ×1 at 0.6812 0.8874 0.4895; neighbours 1 P at 1.50 Å, 1 Fe at 1.90 Å
O ×1 at 0.9472 0.7435 0.0917; neighbours 1 P at 1.53 Å, 1 Fe at 2.07 Å, 1 Ni at 2.08 Å
O ×1 at 0.4882 0.6864 0.8855; neighbours 1 P at 1.50 Å, 1 Fe at 1.92 Å
O ×1 at 0.0148 0.3853 0.1753; neighbours 1 P at 1.53 Å, 1 Ti at 1.85 Å
O ×1 at 0.7622 0.5480 0.4094; neighbours 1 P at 1.53 Å, 1 Fe at 2.08 Å, 1 Ni at 2.12 Å
O ×1 at 0.7471 0.0897 0.9395; neighbours 1 P at 1.53 Å, 1 Fe at 2.03 Å, 1 Ni at 2.07 Å
O ×1 at 0.5513 0.4097 0.7565; neighbours 1 P at 1.53 Å, 1 Fe at 2.03 Å, 1 Ni at 2.08 Å
O ×1 at 0.8099 0.0096 0.6119; neighbours 1 P at 1.51 Å, 1 Fe at 1.92 Å
O ×1 at 0.4104 0.7615 0.5486; neighbours 1 P at 1.53 Å, 1 Fe at 2.06 Å, 1 Ni at 2.11 Å
O ×1 at 0.9063 0.0683 0.2538; neighbours 1 P at 1.54 Å, 1 Ti at 2.01 Å, 1 Ni at 2.16 Å
O ×1 at 0.6092 0.8105 0.0140; neighbours 1 P at 1.51 Å, 1 Fe at 1.92 Å
O ×1 at 0.3880 0.1721 0.0055; neighbours 1 P at 1.54 Å, 1 Ti at 1.84 Å
O ×1 at 0.0928 0.9447 0.7420; neighbours 1 P at 1.52 Å, 1 Fe at 2.06 Å, 1 Ni at 2.12 Å
O ×1 at 0.5818 0.2467 0.4387; neighbours 1 P at 1.57 Å, 1 Fe at 1.92 Å, 1 Ni at 2.14 Å
O ×1 at 0.1737 0.0111 0.3856; neighbours 1 P at 1.53 Å, 1 Ti at 1.86 Å
O ×1 at 0.4394 0.5787 0.2456; neighbours 1 P at 1.57 Å, 1 Fe at 1.92 Å, 1 Ni at 2.15 Å
O ×1 at 0.2495 0.9058 0.0698; neighbours 1 P at 1.55 Å, 1 Ti at 2.03 Å, 1 Ni at 2.10 Å
O ×1 at 0.2469 0.4438 0.5924; neighbours 1 P at 1.54 Å, 1 Ni at 2.04 Å, 1 Fe at 2.09 Å
O ×1 at 0.0013 0.6128 0.8214; neighbours 1 P at 1.51 Å, 1 Fe at 1.89 Å
O ×1 at 0.5042 0.3188 0.1100; neighbours 1 P at 1.51 Å, 1 Fe at 1.91 Å
O ×1 at 0.0633 0.2545 0.9116; neighbours 1 P at 1.56 Å, 1 Ti at 1.99 Å, 1 Ni at 2.12 Å
O ×1 at 0.3203 0.1199 0.4991; neighbours 1 P at 1.54 Å, 1 Fe at 1.82 Å
O ×1 at 0.1201 0.4993 0.3231; neighbours 1 P at 1.54 Å, 1 Fe at 1.84 Å
Volume 419.3 Å³ per formula unit, formation energy -7748 kJ/mol

### CoH16C4N8S4Cl2
Space group P4_2/n (No. 86), 140 atoms in the conventional cell, origin choice 2
Cell: a = 13.365 Å, c = 9.037 Å
Co ×4 at 0.5000 0.5000 0.0000; neighbours 2 Cl at 2.46 Å, 4 S at 2.50–2.55 Å
H ×8 at 0.6617 0.1578 0.0590; neighbours 1 N at 1.01 Å
H ×8 at 0.5848 0.0977 0.9303; neighbours 1 N at 1.01 Å
H ×8 at 0.4915 0.1906 0.7677; neighbours 1 N at 1.01 Å
H ×8 at 0.4936 0.3212 0.7794; neighbours 1 N at 1.01 Å
H ×8 at 0.1655 0.2951 0.0334; neighbours 1 N at 1.01 Å
H ×8 at 0.1056 0.3785 0.1529; neighbours 1 N at 1.01 Å
H ×8 at 0.1926 0.5103 0.2559; neighbours 1 N at 1.01 Å
H ×8 at 0.3082 0.5417 0.1799; neighbours 1 N at 1.01 Å
C ×8 at 0.5781 0.2499 0.9322; neighbours 2 N at 1.32 Å, 1 S at 1.72 Å
C ×8 at 0.2487 0.4151 0.0979; neighbours 2 N at 1.33 Å, 1 S at 1.72 Å
S ×8 at 0.6183 0.3558 0.0233; neighbours 1 C at 1.72 Å, 1 Co at 2.50 Å
S ×8 at 0.3480 0.3855 0.9854; neighbours 1 C at 1.72 Å, 1 Co at 2.55 Å
N ×8 at 0.6093 0.1613 0.9793; neighbours 2 H at 1.01 Å, 1 C at 1.33 Å
N ×8 at 0.5162 0.2538 0.8178; neighbours 2 H at 1.01 Å, 1 C at 1.32 Å
N ×8 at 0.1673 0.3584 0.0949; neighbours 2 H at 1.01 Å, 1 C at 1.33 Å
N ×8 at 0.2512 0.4927 0.1895; neighbours 2 H at 1.01 Å, 1 C at 1.33 Å
Cl ×8 at 0.4984 0.4876 0.7282; neighbours 1 Co at 2.46 Å
Volume 403.5 Å³ per formula unit, formation energy -961 kJ/mol

* * *

Crystal structures (±0.05 eV per atom)

### Ce3Tm
Space group P6_3/mmc (No. 194), 8 atoms in the conventional cell
Cell: a = 7.177 Å, c = 5.829 Å
Ce ×6 at 0.3378 0.1689 0.7500
Tm ×2 at 0.6667 0.3333 0.2500
Volume 130.0 Å³ per formula unit, formation energy 0.19 eV per formula unit

---

### Li5V6O5F19
Space group P1 (No. 1), 35 atoms in the conventional cell
Cell: a = 5.204 Å, b = 5.256 Å, c = 16.049 Å, α = 99.42 °, β = 90.28 °, γ = 90.01 °
Li ×1 at 0.7534 0.1974 0.8437
Li ×1 at 0.2605 0.0345 0.4846
Li ×1 at 0.7727 0.8132 0.1807
Li ×1 at 0.7878 0.4899 0.5063
Li ×1 at 0.2498 0.3228 0.1583
V ×1 at 0.4730 0.5295 0.0089
V ×1 at 0.5546 0.1899 0.3336
V ×1 at 0.0344 0.3244 0.6635
V ×1 at 0.9692 0.9808 0.0083
V ×1 at 0.5076 0.8463 0.6601
V ×1 at 0.0539 0.6558 0.3388
O ×1 at 0.2867 0.7754 0.0019
O ×1 at 0.2835 0.1420 0.6764
O ×1 at 0.7888 0.7225 0.9972
O ×1 at 0.3021 0.4755 0.3489
O ×1 at 0.8028 0.3750 0.3299
F ×1 at 0.2182 0.6496 0.6823
F ×1 at 0.7216 0.5445 0.6296
F ×1 at 0.9871 0.0302 0.1298
F ×1 at 0.8906 0.3903 0.7673
F ×1 at 0.5666 0.2179 0.4547
F ×1 at 0.4648 0.1191 0.2201
F ×1 at 0.4863 0.3760 0.8967
F ×1 at 0.0755 0.3084 0.5439
F ×1 at 0.2083 0.2979 0.0368
F ×1 at 0.2310 0.9845 0.3570
F ×1 at 0.7315 0.8642 0.3139
F ×1 at 0.7936 0.0440 0.6330
F ×1 at 0.9591 0.7463 0.4534
F ×1 at 0.9973 0.0384 0.8986
F ×1 at 0.5242 0.5903 0.1289
F ×1 at 0.0555 0.6091 0.2195
F ×1 at 0.6114 0.9003 0.7660
F ×1 at 0.4289 0.8017 0.5474
F ×1 at 0.7030 0.2278 0.0226
Volume 433.0 Å³ per formula unit, formation energy -102.99 eV per formula unit

---

### MgZn5
Space group P-62m (No. 189), 6 atoms in the conventional cell
Cell: a = 4.983 Å, c = 4.350 Å
Mg ×1 at 0.0000 0.0000 0.0000
Zn ×3 at 0.0000 0.3645 0.5000
Zn ×2 at 0.6667 0.3333 0.0000
Volume 93.5 Å³ per formula unit, formation energy -0.08 eV per formula unit